## Crystal structures (computed, ±5 kJ/mol per atom)

### Ba2GdV3O11
Space group P2_1/c (No. 14), 68 atoms in the conventional cell
Cell: a = 12.281 Å, b = 7.688 Å, c = 11.007 Å, β = 103.12 °
Ba ×4 at 0.7264 0.7259 0.0564
Ba ×4 at 0.9468 0.2544 0.1113
Gd ×4 at 0.5027 0.4985 0.2905
V ×4 at 0.5940 0.2513 0.0232
V ×4 at 0.8178 0.4821 0.3289
V ×4 at 0.8143 0.0193 0.3277
O ×4 at 0.6832 0.5558 0.2870
O ×4 at 0.3208 0.4486 0.1994
O ×4 at 0.8386 0.2505 0.3344
O ×4 at 0.1217 0.0577 0.0304
O ×4 at 0.1101 0.0626 0.2704
O ×4 at 0.5115 0.2080 0.3747
O ×4 at 0.6117 0.0311 0.0228
O ×4 at 0.7147 0.3582 0.0533
O ×4 at 0.5143 0.2869 0.1338
O ×4 at 0.1260 0.4424 0.2826
O ×4 at 0.1141 0.4362 0.0372
Volume 253.0 Å³ per formula unit, formation energy -4992 kJ/mol

### Ba2GdWO6
Space group Fm-3m (No. 225), 40 atoms in the conventional cell
Cell: a = 8.426 Å
Ba ×8 at 0.7500 0.7500 0.2500
Gd ×4 at 0.5000 0.0000 0.5000
W ×4 at 0.5000 0.0000 0.0000
O ×24 at 0.2671 0.5000 0.5000
Volume 149.6 Å³ per formula unit, formation energy -2995 kJ/mol
Same arrangement of atoms: Ba2CoTaO6, K2NaTbCl6, NaTl2RhF6, Rb2NaNdBr6

### Ba2GdWO6
Space group Pn-3 (No. 201), 40 atoms in the conventional cell, origin choice 2
Cell: a = 8.427 Å
Ba ×2 at 0.2500 0.2500 0.2500
Ba ×6 at 0.7500 0.7500 0.2500
Gd ×4 at 0.5000 0.5000 0.5000
W ×4 at 0.0000 0.0000 0.0000
O ×24 at 0.9978 0.0022 0.2329
Volume 149.6 Å³ per formula unit, formation energy -2995 kJ/mol
Same arrangement of atoms: Ba2PrWO6, Ba2CeSnO6, Ba2EuNbO6, Ba2TbZrO6

### BaZnGd2O5
Space group Pnma (No. 62), 36 atoms in the conventional cell
Cell: a = 12.432 Å, b = 5.743 Å, c = 7.116 Å
Ba ×4 at 0.0996 0.7500 0.5776
Gd ×4 at 0.0744 0.2500 0.8989
Gd ×4 at 0.2075 0.7500 0.1203
Zn ×4 at 0.1501 0.2500 0.3097
O ×4 at 0.5996 0.2500 0.9281
O ×8 at 0.2752 0.0031 0.3562
O ×8 at 0.0651 0.4955 0.1682
Volume 127.0 Å³ per formula unit, formation energy -2781 kJ/mol

### BaGd2Se4
Space group Pnma (No. 62), 28 atoms in the conventional cell
Cell: a = 12.703 Å, b = 4.201 Å, c = 15.165 Å
Ba ×4 at 0.2582 0.7500 0.3358
Gd ×4 at 0.9324 0.7500 0.3920
Gd ×4 at 0.9212 0.7500 0.8998
Se ×4 at 0.7077 0.7500 0.8327
Se ×4 at 0.6290 0.7500 0.5249
Se ×4 at 0.0220 0.7500 0.2171
Se ×4 at 0.9151 0.7500 0.5787
Volume 202.3 Å³ per formula unit, formation energy -1530 kJ/mol

### BaGe2
Space group I4_1/amd (No. 141), 12 atoms in the conventional cell, origin choice 2
Cell: a = 4.723 Å, c = 14.708 Å
Ba ×4 at 0.5000 0.7500 0.8750
Ge ×8 at 0.0000 0.7500 0.2083
Volume 82.0 Å³ per formula unit, formation energy -160 kJ/mol
Same arrangement of atoms: SmSi2, CeSi2, PrSi2, YbSi2

### Ba2Ge3
Space group Imm2 (No. 44), 10 atoms in the conventional cell
Cell: a = 4.073 Å, b = 9.446 Å, c = 8.086 Å
Ba ×4 at 0.0000 0.7671 0.0138
Ge ×2 at 0.5000 0.5000 0.1452
Ge ×2 at 0.5000 0.5000 0.8412
Ge ×2 at 0.0000 0.5000 0.3208
Volume 155.6 Å³ per formula unit, formation energy -253 kJ/mol

### Ba5Ge3
Space group P4/ncc (No. 130), 32 atoms in the conventional cell, origin choice 2
Cell: a = 8.515 Å, c = 16.377 Å
Ba ×16 at 0.9169 0.4444 0.8908
Ba ×4 at 0.7500 0.7500 0.7200
Ge ×8 at 0.8588 0.1412 0.7500
Ge ×4 at 0.7500 0.7500 0.5075
Volume 296.9 Å³ per formula unit, formation energy -459 kJ/mol
Same arrangement of atoms: Ba5Si3, La5Ga3

### BaGe5
Space group Imma (No. 74), 24 atoms in the conventional cell
Cell: a = 4.832 Å, b = 8.278 Å, c = 13.708 Å
Ba ×4 at 0.0000 0.2500 0.4674
Ge ×4 at 0.0000 0.2500 0.2107
Ge ×8 at 0.5000 0.9034 0.1922
Ge ×8 at 0.0000 0.5262 0.1213
Volume 137.1 Å³ per formula unit, formation energy -111 kJ/mol

### Ba4Ge23
Space group Pm-3n (No. 223), 54 atoms in the conventional cell
Cell: a = 10.889 Å
Ba ×2 at 0.0000 0.0000 0.0000
Ba ×6 at 0.2500 0.0000 0.5000
Ge ×24 at 0.0000 0.1197 0.3077
Ge ×16 at 0.1848 0.1848 0.1848
Ge ×6 at 0.2500 0.5000 0.0000
Volume 645.5 Å³ per formula unit, formation energy -436 kJ/mol
Same arrangement of atoms: K4Ge23

### Ba3Ge5
Space group Cmcm (No. 63), 32 atoms in the conventional cell
Cell: a = 10.263 Å, b = 8.535 Å, c = 10.299 Å
Ba ×4 at 0.5000 0.6531 0.2500
Ba ×8 at 0.7892 0.5000 0.5000
Ge ×8 at 0.3190 0.2848 0.2500
Ge ×4 at 0.5000 0.0664 0.2500
Ge ×8 at 0.5000 0.2961 0.4280
Volume 225.6 Å³ per formula unit, formation energy -478 kJ/mol

### BaGe3
Space group P6_3/mmc (No. 194), 8 atoms in the conventional cell
Cell: a = 6.792 Å, c = 4.970 Å
Ba ×2 at 0.6667 0.3333 0.2500
Ge ×6 at 0.8714 0.7429 0.7500
Volume 99.3 Å³ per formula unit, formation energy -153 kJ/mol
Same arrangement of atoms: PuSi3

### Ba3Ge4
Space group P4_2/mnm (No. 136), 28 atoms in the conventional cell
Cell: a = 8.533 Å, c = 12.003 Å
Ba ×4 at 0.0000 0.5000 0.7500
Ba ×4 at 0.5000 0.5000 0.6694
Ba ×4 at 0.6628 0.3372 0.0000
Ge ×8 at 0.3017 0.3017 0.8503
Ge ×8 at 0.3035 0.0877 0.0000
Volume 218.5 Å³ per formula unit, formation energy -438 kJ/mol

### Ba8Ge43
Space group R32 (No. 155), 153 atoms in the conventional cell
Cell: a = 15.004 Å, c = 18.457 Å
Ba ×6 at 0.3333 0.6667 0.9133
Ba ×9 at 0.4124 0.0791 0.8333
Ba ×9 at 0.5761 0.9095 0.6667
Ge ×18 at 0.3050 0.4976 0.0557
Ge ×18 at 0.3576 0.8446 0.7633
Ge ×18 at 0.5115 0.9068 0.8527
Ge ×18 at 0.6047 0.7353 0.9858
Ge ×6 at 0.3333 0.6667 0.1009
Ge ×6 at 0.3333 0.6667 0.7343
Ge ×18 at 0.5787 0.7831 0.8580
Ge ×18 at 0.0890 0.5394 0.9789
Ge ×9 at 0.9174 0.5841 0.8333
Volume 1199.5 Å³ per formula unit, formation energy -1132 kJ/mol

### Ba8Ge43
Space group Ia-3d (No. 230), 408 atoms in the conventional cell
Cell: a = 21.252 Å
Ba ×16 at 0.2500 0.7500 0.2500
Ba ×48 at 0.2482 0.9982 0.3750
Ge ×24 at 0.5000 0.2500 0.1250
Ge ×32 at 0.6587 0.3413 0.8413
Ge ×96 at 0.1593 0.1545 0.3392
Ge ×96 at 0.1938 0.9029 0.7494
Ge ×96 at 0.1844 0.9179 0.2516
Volume 1199.8 Å³ per formula unit, formation energy -1132 kJ/mol

### Ba6Ge25
Space group P4_132 (No. 213), 124 atoms in the conventional cell
Cell: a = 14.515 Å
Ba ×8 at 0.5602 0.5602 0.5602
Ba ×12 at 0.8062 0.0562 0.1250
Ba ×4 at 0.6250 0.1250 0.3750
Ge ×24 at 0.3982 0.1646 0.3306
Ge ×8 at 0.6750 0.8250 0.1750
Ge ×24 at 0.9371 0.8708 0.2386
Ge ×24 at 0.5430 0.5016 0.7992
Ge ×12 at 0.5844 0.6250 0.3344
Ge ×8 at 0.2218 0.7782 0.2782
Volume 764.5 Å³ per formula unit, formation energy -925 kJ/mol